## Crystal structures (calculated, from a machine-learned potential, ±0.05 eV/atom)

### CaF3
Space group P2_1/m (No. 11), 8 atoms in the conventional cell
Cell: a = 4.227 Å, b = 3.864 Å, c = 6.105 Å, β = 100.45 °
Ca ×2 at 0.1957 0.7500 0.2939
F ×2 at 0.3824 0.2500 0.1266
F ×2 at 0.9330 0.2500 0.1278
F ×2 at 0.2629 0.2500 0.5481
Volume 49.0 Å³ per formula unit, formation energy -2.963 eV/atom

### LiScPt2
Space group I4/mmm (No. 139), 8 atoms in the conventional cell
Cell: a = 4.139 Å, c = 7.062 Å
Li ×2 at 0.0000 0.0000 0.5000
Sc ×2 at 0.5000 0.5000 0.5000
Pt ×4 at 0.5000 0.0000 0.7500
Volume 60.5 Å³ per formula unit, formation energy -0.918 eV/atom

### Li4V3P8O29
Space group P1 (No. 1), 88 atoms in the conventional cell
Cell: a = 9.511 Å, b = 9.515 Å, c = 14.144 Å, α = 89.77 °, β = 88.52 °, γ = 60.02 °
Li: neighbours 4 to 5 O at 1.87–2.46 Å
V: neighbours 6 O at 1.77–2.01 Å
P: neighbours 4 O at 1.46–1.61 Å
O: neighbours 1 to 2 P at 1.46–1.61 Å, 0 to 2 Li at 1.87–2.46 Å, 0 to 1 V at 1.77–2.01 Å
Volume 554.1 Å³ per formula unit, formation energy -2.425 eV/atom

### Na3In2Ti2P5SO24
Space group P1 (No. 1), 111 atoms in the conventional cell
Cell: a = 8.643 Å, b = 8.654 Å, c = 21.869 Å, α = 89.85 °, β = 89.97 °, γ = 60.27 °
Na: neighbours 6 to 8 O at 2.26–2.95 Å
Ti: neighbours 6 O at 1.82–2.12 Å
In: neighbours 6 O at 2.04–2.19 Å
P: neighbours 4 O at 1.50–1.56 Å
S: neighbours 4 O at 1.46–1.47 Å
O: neighbours 0 to 1 S at 1.46–1.47 Å, 0 to 1 Ti at 1.82–2.12 Å, 0 to 1 P at 1.50–1.56 Å, 0 to 2 Na at 2.26–2.95 Å, 0 to 1 In at 2.04–2.19 Å
Volume 473.5 Å³ per formula unit, formation energy -2.517 eV/atom

### Mg6YV
Space group Amm2 (No. 38), 16 atoms in the conventional cell
Cell: a = 5.115 Å, b = 6.395 Å, c = 11.255 Å
Y ×2 at 0.0000 0.0000 0.1668
Mg ×4 at 0.0000 0.2453 0.4193
Mg ×4 at 0.5000 0.7369 0.0854
Mg ×2 at 0.5000 0.0000 0.3349
Mg ×2 at 0.5000 0.5000 0.3228
V ×2 at 0.0000 0.5000 0.1661
Volume 184.1 Å³ per formula unit, formation energy 0.166 eV/atom

### KSrTbBiO6
Space group F-43m (No. 216), 40 atoms in the conventional cell
Cell: a = 8.356 Å
K ×4 at 0.0000 0.0000 0.0000
Sr ×4 at 0.5000 0.5000 0.5000
Tb ×4 at 0.7500 0.2500 0.2500
Bi ×4 at 0.7500 0.2500 0.7500
O ×24 at 0.7500 0.2500 0.5034
Volume 145.9 Å³ per formula unit, formation energy -2.307 eV/atom

### Li6MnV3P6O24
Space group P1 (No. 1), 40 atoms in the conventional cell
Cell: a = 8.270 Å, b = 8.279 Å, c = 8.783 Å, α = 89.74 °, β = 62.38 °, γ = 60.52 °
Li ×1 at 0.5910 0.3319 0.1474
Li ×1 at 0.9346 0.7321 0.1441
Li ×1 at 0.1878 0.0735 0.1418
Li ×1 at 0.8151 0.9263 0.8515
Li ×1 at 0.0646 0.2709 0.8571
Li ×1 at 0.4069 0.6701 0.8549
Mn ×1 at 0.2898 0.8509 0.5649
V ×1 at 0.3025 0.3488 0.0476
V ×1 at 0.7131 0.1436 0.4336
V ×1 at 0.6972 0.6522 0.9518
P ×1 at 0.7947 0.4563 0.2496
P ×1 at 0.2118 0.7471 0.2505
P ×1 at 0.4982 0.0361 0.2528
P ×1 at 0.4968 0.9626 0.7490
P ×1 at 0.7870 0.2562 0.7519
P ×1 at 0.2117 0.5408 0.7469
O ×1 at 0.7455 0.4645 0.0961
O ×1 at 0.9824 0.4871 0.1865
O ×1 at 0.3030 0.5302 0.1967
O ×1 at 0.3670 0.7896 0.0951
O ×1 at 0.6926 0.8410 0.1000
O ×1 at 0.5980 0.6031 0.4215
O ×1 at 0.9914 0.8699 0.2649
O ×1 at 0.1935 0.8037 0.4229
O ×1 at 0.3400 0.1603 0.1934
O ×1 at 0.6094 0.1338 0.2670
O ×1 at 0.3824 0.9993 0.4260
O ×1 at 0.8766 0.2462 0.2578
O ×1 at 0.1312 0.7495 0.7317
O ×1 at 0.6159 0.9986 0.5770
O ×1 at 0.3866 0.8648 0.7327
O ×1 at 0.6563 0.8384 0.8080
O ×1 at 0.8124 0.1951 0.5772
O ×1 at 0.9995 0.1380 0.7482
O ×1 at 0.4156 0.3896 0.5790
O ×1 at 0.3046 0.1569 0.9018
O ×1 at 0.6269 0.2132 0.9039
O ×1 at 0.6911 0.4745 0.8063
O ×1 at 0.0240 0.5115 0.8058
O ×1 at 0.2514 0.5415 0.9048
Volume 443.9 Å³ per formula unit, formation energy -2.597 eV/atom

### Ba2Sc2O5
Space group P4/mmm (No. 123), 9 atoms in the conventional cell
Cell: a = 4.127 Å, c = 8.187 Å
Ba ×1 at 0.5000 0.5000 0.0000
Ba ×1 at 0.5000 0.5000 0.5000
Sc ×2 at 0.0000 0.0000 0.2603
O ×4 at 0.0000 0.5000 0.2203
O ×1 at 0.0000 0.0000 0.5000
Volume 139.5 Å³ per formula unit, formation energy -3.498 eV/atom